Polymorphs of Th3Pt5 (calculated, machine-learned potential, ±5 kJ/mol)

a) P-62m, 171.4 Å³ per formula unit, relative energy 379.9 kJ/mol; a = 7.599 Å, c = 3.428 Å
   Th (0.000, 0.270, 0.000): 8 Pt at 2.81–3.23 Å, 12 Th at 3.43–4.94 Å
   Pt (0.333, 0.667, 0.000): 3 Th at 2.81 Å, 6 Pt at 2.95 Å
   Pt (0.000, 0.630, 0.500): 4 Pt at 2.95 Å, 6 Th at 3.05–3.23 Å

b) P-62m, 171.6 Å³ per formula unit, relative energy 0.0 kJ/mol; a = 7.146 Å, c = 3.879 Å
   Th (0.000, 0.362, 0.000): 10 Pt at 2.98–3.52 Å, 8 Th at 3.88–4.48 Å
   Pt (0.000, 0.774, 0.500): 4 Pt at 2.80–2.84 Å, 6 Th at 2.98–3.52 Å
   Pt (0.667, 0.333, 0.500): 3 Pt at 2.84 Å, 6 Th at 3.00 Å

* * *

Polymorphs of ThPtSi (±7 meV/atom)

A) I4_1md, 62.5 Å³ per formula unit, relative energy 0 meV/atom
   Th: 6 Pt at 3.16–3.19 Å, 6 Si at 3.16–3.21 Å, 8 Th at 4.15–4.18 Å
   Si: 3 Pt at 2.40–2.42 Å, 6 Th at 3.16–3.21 Å
   Pt: 3 Si at 2.40–2.42 Å, 6 Th at 3.16–3.19 Å
B) Imma, 62.5 Å³ per formula unit, relative energy 193 meV/atom
   Th: 6 Pt at 3.08–3.33 Å, 6 Si at 3.16–3.27 Å, 8 Th at 3.92–4.31 Å
   Si: 2 Si at 2.30 Å, 1 Pt at 2.33 Å, 6 Th at 3.16–3.27 Å
   Pt: 1 Si at 2.33 Å, 2 Pt at 2.68 Å, 6 Th at 3.08–3.33 Å

* * *

Polymorphs of ThPt3

A) Pm-3m, 72.8 Å³ per formula unit, relative energy 13 meV/atom; a = 4.176 Å
   Th (0.500, 0.500, 0.500): 12 Pt at 2.95 Å, 6 Th at 4.18 Å
   Pt (0.500, 0.000, 0.000): 4 Th at 2.95 Å, 8 Pt at 2.95 Å
B) P6_3/mmc, 73.3 Å³ per formula unit, relative energy 0 meV/atom; a = 5.843 Å, c = 4.959 Å
   Th (0.333, 0.667, 0.750): 12 Pt at 2.92–3.04 Å, 8 Th at 4.19–4.96 Å
   Pt (0.160, 0.320, 0.250): 8 Pt at 2.81–3.04 Å, 4 Th at 2.92–3.04 Å

* * *

Polymorphs of ThPt2Si2 (±0.8 kcal/mol)

1) I4/mmm, 87.8 Å³ per formula unit, relative energy 11.2 kcal/mol; a = 4.210 Å, c = 9.905 Å
   Th (0.000, 0.000, 0.000): 10 Si at 3.20–3.77 Å, 8 Pt at 3.25 Å, 4 Th at 4.21 Å
   Si (0.000, 0.000, 0.619): 1 Si at 2.37 Å, 4 Pt at 2.47 Å, 5 Th at 3.20–3.77 Å
   Pt (0.000, 0.500, 0.750): 4 Si at 2.47 Å, 4 Pt at 2.98 Å, 4 Th at 3.25 Å

2) P4/nmm, 87.7 Å³ per formula unit, relative energy 0.0 kcal/mol; a = 4.241 Å, c = 9.749 Å; origin choice 2
   Th (0.250, 0.250, 0.252): 9 Si at 3.22–3.74 Å, 9 Pt at 3.24–3.58 Å, 4 Th at 4.24 Å
   Si (0.250, 0.750, 0.500): 4 Pt at 2.42 Å, 4 Th at 3.22 Å
   Si (0.250, 0.250, 0.867): 5 Pt at 2.42–2.48 Å, 5 Th at 3.22–3.74 Å
   Pt (0.250, 0.750, 0.000): 4 Si at 2.48 Å, 4 Pt at 3.00 Å, 4 Th at 3.24 Å
   Pt (0.250, 0.250, 0.619): 5 Si at 2.42 Å, 5 Th at 3.25–3.58 Å